## Crystal structures (computed, ±0.03 eV per atom)

Na8Mg2Nb2Si5SO24
Space group P1 (No. 1), 126 atoms in the conventional cell
Cell: a = 8.982 Å, b = 8.997 Å, c = 21.747 Å, α = 89.76 °, β = 89.82 °, γ = 60.07 °
Na: neighbours 5 to 9 O at 2.21–3.03 Å
Mg: neighbours 6 O at 1.94–2.44 Å
Nb: neighbours 6 O at 1.84–2.31 Å
Si: neighbours 4 O at 1.57–1.76 Å
S: neighbours 4 O at 1.44–1.51 Å
O: neighbours 0 to 1 Si at 1.57–1.76 Å, 0 to 1 Mg at 1.94–2.44 Å, 0 to 3 Na at 2.21–3.03 Å, 0 to 1 Nb at 1.84–2.31 Å, 0 to 1 S at 1.44–1.51 Å
Volume 507.6 Å³ per formula unit, formation energy -112.67 eV per formula unit

---

Mn3O4F2
Space group Cm (No. 8), 36 atoms in the conventional cell
Cell: a = 8.832 Å, b = 6.159 Å, c = 7.537 Å, β = 115.15 °
Mn ×2 at 0.8276 0.5000 0.8418
Mn ×2 at 0.1622 0.5000 0.6589
Mn ×2 at 0.8403 0.5000 0.3115
Mn ×2 at 0.1590 0.5000 0.1746
Mn ×2 at 0.5009 0.5000 0.4992
Mn ×2 at 0.5062 0.5000 0.0087
O ×4 at 0.1637 0.1987 0.6718
O ×4 at 0.8318 0.1951 0.3294
O ×2 at 0.7329 0.5000 0.0534
O ×2 at 0.0585 0.5000 0.3477
O ×4 at 0.0028 0.3053 0.0006
F ×2 at 0.6226 0.5000 0.3132
F ×2 at 0.9300 0.5000 0.6038
F ×2 at 0.2734 0.5000 0.9800
F ×2 at 0.3899 0.5000 0.7036
Volume 92.8 Å³ per formula unit, formation energy -19.35 eV per formula unit

* * *

## Crystal structure

### Na2CaP2O11
Space group Cc (No. 9), 64 atoms in the conventional cell
Cell: a = 9.902 Å, b = 16.886 Å, c = 5.883 Å, β = 105.28 °
Na ×4 at 0.1784 0.9301 0.8212; neighbours 6 O at 2.20–3.00 Å
Na ×4 at 0.3576 0.6478 0.0392; neighbours 5 O at 2.31–2.72 Å
Ca ×4 at 0.7313 0.2321 0.5055; neighbours 7 O at 2.25–3.09 Å
P ×4 at 0.5509 0.2332 0.9539; neighbours 4 O at 1.50–1.64 Å
P ×4 at 0.5468 0.3807 0.2145; neighbours 4 O at 1.50–1.64 Å
O ×4 at 0.4021 0.2439 0.8080; neighbours 1 P at 1.51 Å, 1 Ca at 2.33 Å, 1 Na at 2.38 Å
O ×4 at 0.6068 0.3222 0.0410; neighbours 2 P at 1.64 Å, 1 Na at 2.45 Å, 1 Ca at 3.09 Å
O ×4 at 0.6517 0.2042 0.8210; neighbours 1 P at 1.50 Å, 1 Ca at 2.25 Å, 1 Na at 2.31 Å
O ×4 at 0.5668 0.1863 0.1815; neighbours 1 P at 1.53 Å, 1 Ca at 2.29 Å
O ×4 at 0.3903 0.3664 0.1625; neighbours 1 P at 1.52 Å, 1 Ca at 2.31 Å, 1 Na at 2.34 Å
O ×4 at 0.0884 0.9603 0.1420; neighbours 1 P at 1.50 Å, 2 Na at 2.20–2.35 Å
O ×4 at 0.6178 0.3556 0.4668; neighbours 1 P at 1.53 Å, 1 Ca at 2.35 Å, 2 Na at 2.37–2.72 Å
O ×4 at 0.3698 0.1666 0.2909; neighbours 1 Ca at 2.53 Å, 1 Na at 2.54 Å
O ×4 at 0.5525 0.0171 0.8764; neighbours 1 O at 1.21 Å
O ×4 at 0.4286 0.9693 0.3232; neighbours 1 O at 1.21 Å, 1 Na at 3.00 Å
O ×4 at 0.8480 0.0322 0.3204; neighbours 1 Na at 2.58 Å
Volume 237.2 Å³ per formula unit, formation energy -27.83 eV per formula unit